## Relaxed crystal structure (calculated, ±0.05 eV per atom)

### Na3Hg
Space group Fm-3m (No. 225), 16 atoms in the conventional cell
Cell: a = 7.589 Å
Na ×4 at 0.0000 0.0000 0.0000
Na ×8 at 0.7500 0.7500 0.2500
Hg ×4 at 0.0000 0.5000 0.0000
Volume 109.3 Å³ per formula unit, formation energy -0.49 eV per formula unit